Relaxed crystal structures (computed, machine-learned potential, ±1.2 kcal/mol per atom)

Mg6TiB
Space group Amm2 (No. 38), 16 atoms in the conventional cell
Cell: a = 4.605 Å, b = 6.251 Å, c = 10.766 Å
Mg ×4 at 0.5000 0.2611 0.0824; neighbours 2 Ti at 2.90–3.33 Å, 8 Mg at 2.96–3.26 Å
Mg ×2 at 0.5000 0.5000 0.8310; neighbours 10 Mg at 2.92–3.14 Å, 2 Ti at 3.13 Å
Mg ×4 at 0.0000 0.2406 0.9032; neighbours 1 B at 2.47 Å, 2 Ti at 2.92 Å, 8 Mg at 2.92–3.24 Å
Mg ×2 at 0.0000 0.5000 0.6637; neighbours 10 Mg at 2.92–3.18 Å
Ti ×2 at 0.5000 0.5000 0.3133; neighbours 2 B at 2.51 Å, 10 Mg at 2.90–3.33 Å
B ×2 at 0.0000 0.5000 0.2207; neighbours 2 Mg at 2.47 Å, 2 Ti at 2.51 Å
Volume 155.0 Å³ per formula unit, formation energy 62 kcal/mol

LiFeSiO4
Space group P6_422 (No. 181), 84 atoms in the conventional cell
Cell: a = 10.672 Å, c = 11.799 Å
Li ×6 at 0.5000 0.5000 0.3399; neighbours 4 O at 2.00–2.05 Å
Li ×3 at 0.5000 0.5000 0.6667; neighbours 4 O at 2.06 Å
Li ×3 at 0.0000 0.0000 0.5000; neighbours 4 O at 1.99 Å
Fe ×6 at 0.7514 0.7514 0.1667; neighbours 4 O at 1.84–1.86 Å
Fe ×6 at 0.7482 0.4963 0.5000; neighbours 4 O at 1.85 Å
Si ×6 at 0.7531 0.7531 0.6667; neighbours 4 O at 1.62 Å
Si ×6 at 0.7535 0.5069 0.0000; neighbours 4 O at 1.62 Å
O ×12 at 0.8822 0.8076 0.7595; neighbours 1 Si at 1.62 Å, 1 Fe at 1.86 Å, 1 Li at 1.99 Å
O ×12 at 0.6951 0.6001 0.0674; neighbours 1 Si at 1.62 Å, 1 Fe at 1.84 Å, 1 Li at 2.00 Å
O ×12 at 0.7090 0.5999 0.6057; neighbours 1 Si at 1.63 Å, 1 Fe at 1.85 Å, 1 Li at 2.06 Å
O ×12 at 0.6151 0.4167 0.9178; neighbours 1 Si at 1.62 Å, 1 Fe at 1.85 Å, 1 Li at 2.05 Å
Volume 97.0 Å³ per formula unit, formation energy -394 kcal/mol
Same arrangement of atoms: LiVSiO4, LiCoSiO4, LiCoPO4, LiAlSiO4

Li2BiO2
Space group Imm2 (No. 44), 10 atoms in the conventional cell
Cell: a = 3.452 Å, b = 10.909 Å, c = 3.462 Å
Li ×4 at 0.0000 0.7701 0.0175; neighbours 4 O at 1.88–2.14 Å
Bi ×2 at 0.0000 0.5000 0.9046; neighbours 4 O at 2.18–2.79 Å
O ×4 at 0.5000 0.8388 0.0301; neighbours 4 Li at 1.88–2.14 Å, 2 Bi at 2.18–2.79 Å
Volume 65.2 Å³ per formula unit, formation energy -181 kcal/mol

MgCo6O6F6
Space group P2/m (No. 10), 19 atoms in the conventional cell
Cell: a = 5.058 Å, b = 2.952 Å, c = 14.083 Å, β = 96.14 °
Mg ×1 at 0.5000 0.5000 0.5000; neighbours 4 F at 1.96 Å, 2 O at 2.03 Å
Co ×1 at 0.0000 0.5000 0.0000; neighbours 4 O at 1.90 Å, 2 F at 2.15 Å
Co ×2 at 0.0802 0.5000 0.2921; neighbours 2 O at 1.85–1.92 Å, 2 F at 1.94 Å
Co ×2 at 0.4761 0.0000 0.1524; neighbours 3 O at 1.85–1.90 Å, 3 F at 2.06–2.20 Å
Co ×1 at 0.0000 0.0000 0.5000; neighbours 4 O at 1.93 Å, 2 F at 2.04 Å
O ×2 at 0.8192 0.0000 0.9372; neighbours 3 Co at 1.85–1.90 Å
O ×2 at 0.6245 0.5000 0.7747; neighbours 3 Co at 1.85–1.90 Å
O ×2 at 0.1280 0.5000 0.4290; neighbours 3 Co at 1.92–1.93 Å, 1 Mg at 2.03 Å
F ×2 at 0.8488 0.0000 0.2483; neighbours 3 Co at 1.94–2.20 Å
F ×2 at 0.3695 0.0000 0.5737; neighbours 2 Mg at 1.96 Å, 1 Co at 2.04 Å
F ×2 at 0.6892 0.5000 0.0931; neighbours 3 Co at 2.06–2.15 Å
Volume 209.0 Å³ per formula unit, formation energy -779 kcal/mol

AgTa3O8
Space group P2_1/c (No. 14), 48 atoms in the conventional cell
Cell: a = 7.644 Å, b = 5.185 Å, c = 15.628 Å, β = 107.44 °
Ta ×4 at 0.4950 0.2651 0.6673; neighbours 6 O at 1.88–2.08 Å
Ta ×4 at 0.7387 0.7668 0.5827; neighbours 6 O at 1.85–2.31 Å
Ta ×4 at 0.0022 0.2706 0.6656; neighbours 6 O at 1.85–2.33 Å
Ag ×4 at 0.2210 0.7632 0.5745; neighbours 6 O at 2.29–2.56 Å
O ×4 at 0.3723 0.1437 0.5360; neighbours 2 Ta at 1.85–2.08 Å, 1 Ag at 2.45 Å
O ×4 at 0.5471 0.5827 0.6103; neighbours 2 Ta at 1.90–1.97 Å, 1 Ag at 2.56 Å
O ×4 at 0.8555 0.4642 0.5582; neighbours 2 Ta at 1.90–1.99 Å, 1 Ag at 2.30 Å
O ×4 at 0.9726 0.9653 0.5971; neighbours 2 Ta at 1.89–2.02 Å, 1 Ag at 2.29 Å
O ×4 at 0.2303 0.3609 0.6576; neighbours 2 Ta at 1.85–2.04 Å, 1 Ag at 2.45 Å
O ×4 at 0.4336 0.9411 0.7223; neighbours 2 Ta at 1.88–2.01 Å, 1 Ag at 2.56 Å
O ×4 at 0.7165 0.0954 0.6574; neighbours 3 Ta at 1.96–2.33 Å
O ×4 at 0.9210 0.6016 0.7172; neighbours 3 Ta at 1.96–2.31 Å
Volume 147.7 Å³ per formula unit, formation energy -751 kcal/mol

KInO3
Space group Pm-3m (No. 221), 5 atoms in the conventional cell
Cell: a = 4.255 Å
K ×1 at 0.0000 0.0000 0.0000; neighbours 12 O at 3.01 Å
In ×1 at 0.5000 0.5000 0.5000; neighbours 6 O at 2.13 Å
O ×3 at 0.5000 0.5000 0.0000; neighbours 2 In at 2.13 Å, 4 K at 3.01 Å
Volume 77.0 Å³ per formula unit, formation energy -112 kcal/mol
Same arrangement of atoms: CsCdCl3, SrTaO3, BeNdO3, KAlO3


Relaxed crystal structures (±0.7 kcal/mol per atom)

### PmSe3
Space group Cm (No. 8), 8 atoms in the conventional cell
Cell: a = 14.069 Å, b = 3.868 Å, c = 3.868 Å, β = 105.63 °
Pm ×2 at 0.9445 0.0000 0.9428
Se ×2 at 0.7690 0.0000 0.2705
Se ×2 at 0.7690 0.5000 0.7706
Se ×2 at 0.5190 0.0000 0.5161
Volume 101.3 Å³ per formula unit, formation energy −121 kcal/mol

---

### MgV8O8F8
Space group P1 (No. 1), 25 atoms in the conventional cell
Cell: a = 4.840 Å, b = 5.563 Å, c = 10.334 Å, α = 96.02 °, β = 91.99 °, γ = 93.84 °
Mg ×1 at 0.0138 0.8965 0.6289
V ×1 at 0.4861 0.7484 0.7495
V ×1 at 0.4785 0.5009 0.0098
V ×1 at 0.5253 0.2373 0.2572
V ×1 at 0.5099 0.9903 0.4929
V ×1 at 0.9310 0.3113 0.7945
V ×1 at 0.0272 0.7310 0.2331
V ×1 at 0.0270 0.4577 0.4867
V ×1 at 0.9918 0.9962 0.0041
O ×1 at 0.7769 0.2868 0.9464
O ×1 at 0.6878 0.5191 0.1882
O ×1 at 0.7147 0.2645 0.4304
O ×1 at 0.6975 0.0589 0.6735
O ×1 at 0.3079 0.7096 0.5634
O ×1 at 0.3152 0.9656 0.3265
O ×1 at 0.2880 0.4673 0.8346
O ×1 at 0.1905 0.7132 0.0769
F ×1 at 0.8402 0.7706 0.4415
F ×1 at 0.8365 0.5647 0.6701
F ×1 at 0.8113 0.0205 0.1835
F ×1 at 0.6715 0.7770 0.9303
F ×1 at 0.3107 0.2119 0.0842
F ×1 at 0.2059 0.4475 0.3171
F ×1 at 0.1559 0.9591 0.8136
F ×1 at 0.1988 0.1915 0.5693
Volume 275.8 Å³ per formula unit, formation energy −1541 kcal/mol